## Relaxed crystal structures (computed, ±0.05 eV per atom)

### ZrCrMn
Space group Amm2 (No. 38), 24 atoms in the conventional cell
Cell: a = 8.187 Å, b = 5.062 Å, c = 8.735 Å
Zr ×4 at 0.6894 0.5000 0.8336; neighbours 5 Mn at 2.91–2.97 Å, 7 Cr at 2.96 Å, 4 Zr at 3.08–3.10 Å
Zr ×4 at 0.8128 0.5000 0.1669; neighbours 7 Mn at 2.93–2.96 Å, 5 Cr at 2.94–2.96 Å, 4 Zr at 3.06–3.09 Å
Mn ×2 at 0.5000 0.5000 0.3308; neighbours 6 Cr at 2.48–2.56 Å, 6 Zr at 2.93–2.97 Å
Mn ×4 at 0.0000 0.7449 0.9151; neighbours 4 Mn at 2.47–2.58 Å, 2 Cr at 2.49 Å, 6 Zr at 2.92–2.95 Å
Mn ×2 at 0.0000 0.5000 0.6710; neighbours 4 Mn at 2.47–2.58 Å, 2 Cr at 2.50 Å, 6 Zr at 2.91–2.96 Å
Cr ×4 at 0.7555 0.5000 0.4994; neighbours 4 Mn at 2.49–2.56 Å, 2 Cr at 2.56 Å, 6 Zr at 2.94–2.97 Å
Cr ×4 at 0.5000 0.2527 0.0851; neighbours 2 Mn at 2.48–2.56 Å, 4 Cr at 2.50–2.56 Å, 6 Zr at 2.94–2.97 Å
Volume 45.3 Å³ per formula unit, formation energy -0.41 eV per formula unit

### HfMo2O8
Space group P3 (No. 143), 66 atoms in the conventional cell
Cell: a = 10.209 Å, c = 10.437 Å
Hf ×1 at 0.3333 0.6667 0.5056; neighbours 6 O at 2.00–2.15 Å
Hf ×1 at 0.6667 0.3333 0.2814; neighbours 6 O at 2.00–2.19 Å
Hf ×1 at 0.0000 0.0000 0.0333; neighbours 6 O at 2.05–2.12 Å
Hf ×1 at 0.3333 0.6667 0.0206; neighbours 6 O at 2.04–2.10 Å
Hf ×1 at 0.6667 0.3333 0.7552; neighbours 6 O at 2.07 Å
Hf ×1 at 0.0000 0.0000 0.4509; neighbours 6 O at 2.08–2.10 Å
Mo ×3 at 0.0089 0.3306 0.8538; neighbours 4 O at 1.69–1.80 Å
Mo ×3 at 0.1722 0.8091 0.2676; neighbours 6 O at 1.75–2.29 Å
Mo ×3 at 0.9980 0.6781 0.6459; neighbours 4 O at 1.69–1.81 Å
Mo ×3 at 0.3390 0.1572 0.2240; neighbours 6 O at 1.76–2.15 Å
O ×3 at 0.1619 0.5058 0.9123; neighbours 1 Mo at 1.79 Å, 1 Hf at 2.04 Å
O ×3 at 0.3028 0.4889 0.1420; neighbours 1 Mo at 1.79 Å, 1 Hf at 2.10 Å
O ×3 at 0.6769 0.1750 0.6353; neighbours 1 Mo at 1.79 Å, 1 Hf at 2.09 Å
O ×3 at 0.0345 0.3232 0.6944; neighbours 1 Mo at 1.69 Å
O ×3 at 0.7067 0.5304 0.3557; neighbours 1 Mo at 1.86 Å, 1 Hf at 2.00 Å
O ×3 at 0.3072 0.8137 0.3739; neighbours 1 Mo at 1.75 Å, 1 Hf at 2.15 Å
O ×3 at 0.0003 0.6812 0.3423; neighbours 2 Mo at 1.76–2.15 Å
O ×3 at 0.3132 0.9901 0.1477; neighbours 2 Mo at 1.78–2.10 Å
O ×3 at 0.2853 0.3071 0.8050; neighbours 1 Mo at 1.69 Å
O ×3 at 0.8089 0.5061 0.1418; neighbours 1 Mo at 1.76 Å, 1 Hf at 2.19 Å
O ×3 at 0.8347 0.3328 0.8664; neighbours 1 Mo at 1.80 Å, 1 Hf at 2.07 Å
O ×3 at 0.1757 0.1694 0.1460; neighbours 2 Mo at 1.91–2.29 Å, 1 Hf at 2.12 Å
O ×3 at 0.9871 0.8277 0.5688; neighbours 1 Mo at 1.78 Å, 1 Hf at 2.10 Å
O ×3 at 0.1703 0.0069 0.9241; neighbours 1 Mo at 1.79 Å, 1 Hf at 2.05 Å
O ×3 at 0.1532 0.6522 0.5941; neighbours 1 Mo at 1.81 Å, 1 Hf at 2.00 Å
O ×3 at 0.8230 0.8350 0.3429; neighbours 2 Mo at 2.02–2.15 Å, 1 Hf at 2.08 Å
Volume 157.0 Å³ per formula unit, formation energy -26.38 eV per formula unit

### Mg2B2O5
Space group P-1 (No. 2), 18 atoms in the conventional cell
Cell: a = 3.099 Å, b = 6.138 Å, c = 9.169 Å, α = 104.37 °, β = 90.24 °, γ = 92.10 °
Mg ×2 at 0.2308 0.2099 0.8543; neighbours 6 O at 1.97–2.21 Å
Mg ×2 at 0.7345 0.3731 0.6026; neighbours 6 O at 2.01–2.13 Å
B ×2 at 0.8005 0.3184 0.1430; neighbours 3 O at 1.34–1.41 Å
B ×2 at 0.8350 0.8796 0.6692; neighbours 3 O at 1.35–1.42 Å
O ×2 at 0.2784 0.9064 0.3196; neighbours 1 B at 1.35 Å, 3 Mg at 2.01–2.21 Å
O ×2 at 0.2359 0.3047 0.4467; neighbours 1 B at 1.36 Å, 3 Mg at 2.06–2.13 Å
O ×2 at 0.9376 0.1377 0.1995; neighbours 2 B at 1.41 Å, 1 Mg at 2.11 Å
O ×2 at 0.2714 0.7243 0.0055; neighbours 1 B at 1.34 Å, 2 Mg at 1.97–2.01 Å
O ×2 at 0.7586 0.5227 0.2420; neighbours 1 B at 1.36 Å, 3 Mg at 2.05–2.10 Å
Volume 84.4 Å³ per formula unit, formation energy -26.91 eV per formula unit

### CaTiSi4O10
Space group Ccce (No. 68), 128 atoms in the conventional cell, origin choice 2
Cell: a = 10.484 Å, b = 10.501 Å, c = 15.181 Å
Ca ×8 at 0.0000 0.7500 0.9978; neighbours 8 O at 2.33–2.82 Å
Ti ×8 at 0.7500 0.0000 0.0795; neighbours 4 O at 2.03–2.07 Å
Si ×16 at 0.9569 0.4588 0.1487; neighbours 4 O at 1.59–1.63 Å
Si ×16 at 0.2114 0.7912 0.1483; neighbours 4 O at 1.59–1.63 Å
O ×16 at 0.0697 0.4307 0.0814; neighbours 1 Si at 1.59 Å, 1 Ti at 2.03 Å, 1 Ca at 2.36 Å
O ×16 at 0.1727 0.6810 0.0819; neighbours 1 Si at 1.59 Å, 1 Ti at 2.07 Å, 1 Ca at 2.33 Å
O ×16 at 0.1093 0.4047 0.8709; neighbours 2 Si at 1.62 Å, 1 Ca at 2.82 Å
O ×16 at 0.3544 0.8451 0.1286; neighbours 2 Si at 1.63 Å, 1 Ca at 2.65 Å
O ×8 at 0.0000 0.9535 0.7500; neighbours 2 Si at 1.60 Å
O ×8 at 0.2964 0.7500 0.7500; neighbours 2 Si at 1.61 Å
Volume 208.9 Å³ per formula unit, formation energy -49.89 eV per formula unit

### BaIO5
Space group P-1 (No. 2), 14 atoms in the conventional cell
Cell: a = 6.512 Å, b = 7.529 Å, c = 7.786 Å, α = 115.67 °, β = 104.08 °, γ = 92.09 °
Ba ×2 at 0.1575 0.3391 0.1921; neighbours 6 O at 2.70–3.30 Å, 3 I at 3.44–3.47 Å
I ×2 at 0.6901 0.2947 0.3168; neighbours 3 Ba at 3.44–3.47 Å
O ×2 at 0.6734 0.7390 0.1836; neighbours 1 O at 1.21 Å, 1 Ba at 3.20 Å
O ×2 at 0.7753 0.8212 0.3567; neighbours 1 O at 1.21 Å
O ×2 at 0.1443 0.6637 0.1285; neighbours 1 O at 1.34 Å, 2 Ba at 2.70–2.77 Å
O ×2 at 0.1101 0.9657 0.1592; neighbours 1 O at 1.34 Å, 2 Ba at 2.71–2.78 Å
O ×2 at 0.7773 0.1402 0.7629; neighbours 2 O at 1.34 Å, 1 Ba at 3.30 Å
Volume 164.6 Å³ per formula unit, formation energy -5.76 eV per formula unit

### SmZn5
Space group P6/mmm (No. 191), 6 atoms in the conventional cell
Cell: a = 5.331 Å, c = 4.204 Å
Sm ×1 at 0.0000 0.0000 0.0000; neighbours 18 Zn at 3.08–3.39 Å, 2 Sm at 4.20 Å
Zn ×3 at 0.5000 0.0000 0.5000; neighbours 8 Zn at 2.61–2.67 Å, 4 Sm at 3.39 Å
Zn ×2 at 0.6667 0.3333 0.0000; neighbours 6 Zn at 2.61 Å, 3 Sm at 3.08 Å
Volume 103.5 Å³ per formula unit, formation energy -1.85 eV per formula unit
Same arrangement of atoms: CaZn5, LaZn5

### LiZn
Space group Fd-3m (No. 227), 16 atoms in the conventional cell, origin choice 2
Cell: a = 6.164 Å
Li ×8 at 0.1250 0.1250 0.1250; neighbours 4 Li at 2.67 Å, 10 Zn at 2.67–3.08 Å
Zn ×8 at 0.6250 0.1250 0.1250; neighbours 4 Zn at 2.67 Å, 10 Li at 2.67–3.08 Å
Volume 29.3 Å³ per formula unit, formation energy -0.35 eV per formula unit
Same arrangement of atoms: NaTl, LiCd, CaW, PuPd

### La4Bi3
Space group I-43d (No. 220), 28 atoms in the conventional cell
Cell: a = 9.746 Å
La ×16 at 0.5711 0.5711 0.5711; neighbours 6 Bi at 3.25–3.51 Å, 11 La at 3.75–4.65 Å
Bi ×12 at 0.3750 0.0000 0.2500; neighbours 8 La at 3.25–3.51 Å
Volume 231.4 Å³ per formula unit, formation energy -7.71 eV per formula unit
Same arrangement of atoms: Pu4Bi3, La4Rh3, Ti4As3, Ba4Bi3